Relaxed crystal structures (calculated, ±0.05 eV/atom)

Na2Sn2H4O5
Space group Pbca (No. 61), 104 atoms in the conventional cell
Cell: a = 5.505 Å, b = 15.432 Å, c = 16.285 Å
Na ×8 at 0.7714 0.6712 0.5182
Na ×8 at 0.7716 0.5684 0.0024
Sn ×8 at 0.9302 0.5414 0.6714
Sn ×8 at 0.2228 0.7442 0.6728
H ×8 at 0.4904 0.5605 0.6269
H ×8 at 0.1238 0.7905 0.8941
H ×8 at 0.9487 0.8769 0.6448
H ×8 at 0.8004 0.9215 0.8950
O ×8 at 0.6271 0.5464 0.5923
O ×8 at 0.9904 0.7573 0.9164
O ×8 at 0.0893 0.6414 0.6102
O ×8 at 0.0101 0.8361 0.6050
O ×8 at 0.9282 0.9581 0.9163
Volume 173.0 Å³ per formula unit, formation energy -1.418 eV/atom

Sr7Al12O25
Space group P1 (No. 1), 44 atoms in the conventional cell
Cell: a = 6.838 Å, b = 10.586 Å, c = 10.703 Å, α = 115.28 °, β = 102.03 °, γ = 102.52 °
Sr ×1 at 0.0196 0.0312 0.6471
Sr ×1 at 0.3892 0.3795 0.4278
Sr ×1 at 0.4456 0.9640 0.3798
Sr ×1 at 0.4679 0.4167 0.0411
Sr ×1 at 0.8517 0.9971 0.9916
Sr ×1 at 0.9782 0.5969 0.9627
Sr ×1 at 0.0897 0.6719 0.6315
Al ×1 at 0.4854 0.2439 0.7084
Al ×1 at 0.5737 0.9614 0.6943
Al ×1 at 0.7922 0.2996 0.5422
Al ×1 at 0.8943 0.0486 0.3209
Al ×1 at 0.9675 0.7643 0.2998
Al ×1 at 0.8731 0.3133 0.2720
Al ×1 at 0.2015 0.5409 0.2444
Al ×1 at 0.6048 0.7338 0.0507
Al ×1 at 0.8403 0.2803 0.9607
Al ×1 at 0.2608 0.4730 0.7650
Al ×1 at 0.6494 0.7060 0.7382
Al ×1 at 0.6663 0.6963 0.4566
O ×1 at 0.8187 0.1067 0.8245
O ×1 at 0.4018 0.0541 0.6615
O ×1 at 0.5403 0.2513 0.5601
O ×1 at 0.6168 0.8666 0.5273
O ×1 at 0.8459 0.1320 0.4865
O ×1 at 0.9242 0.7566 0.4511
O ×1 at 0.7263 0.3220 0.3873
O ×1 at 0.0633 0.9514 0.3419
O ×1 at 0.0899 0.4800 0.3505
O ×1 at 0.4678 0.5545 0.2919
O ×1 at 0.9988 0.1780 0.2671
O ×1 at 0.1727 0.7035 0.2516
O ×1 at 0.6458 0.9169 0.1838
O ×1 at 0.7472 0.6566 0.1388
O ×1 at 0.7309 0.2615 0.0898
O ×1 at 0.1007 0.4036 0.0562
O ×1 at 0.9361 0.8413 0.7913
O ×1 at 0.3455 0.6034 0.9562
O ×1 at 0.7328 0.7329 0.9255
O ×1 at 0.6968 0.3570 0.8764
O ×1 at 0.5050 0.8384 0.7573
O ×1 at 0.2785 0.3046 0.7537
O ×1 at 0.9902 0.4556 0.6984
O ×1 at 0.3929 0.5431 0.6749
O ×1 at 0.6735 0.6096 0.5616
Volume 642.9 Å³ per formula unit, formation energy -3.411 eV/atom

Rb4Re6S13
Space group C2/c (No. 15), 92 atoms in the conventional cell
Cell: a = 9.623 Å, b = 16.689 Å, c = 13.938 Å, β = 99.66 °
Rb ×8 at 0.7326 0.3619 0.8816
Rb ×8 at 0.7248 0.0288 0.8380
Re ×8 at 0.6646 0.3491 0.4779
Re ×8 at 0.1349 0.2911 0.8909
Re ×8 at 0.6199 0.2215 0.5761
S ×8 at 0.0995 0.4047 0.9917
S ×8 at 0.6527 0.3512 0.6481
S ×8 at 0.9443 0.2213 0.9495
S ×8 at 0.8156 0.1697 0.6896
S ×8 at 0.5544 0.1920 0.8220
S ×8 at 0.9429 0.0167 0.5558
S ×4 at 0.0000 0.3609 0.7500
Volume 551.6 Å³ per formula unit, formation energy -0.853 eV/atom

K2LiNd4Nb2O12
Space group Cm (No. 8), 42 atoms in the conventional cell
Cell: a = 12.657 Å, b = 5.658 Å, c = 8.549 Å, β = 102.35 °
K ×2 at 0.1144 0.0000 0.4567
K ×2 at 0.4094 0.5000 0.5775
Li ×2 at 0.2738 0.5000 0.3258
Nd ×2 at 0.1441 0.0000 0.9352
Nd ×2 at 0.0635 0.5000 0.1923
Nd ×2 at 0.4165 0.0000 0.7968
Nd ×2 at 0.3706 0.5000 0.0553
Nb ×2 at 0.1682 0.5000 0.6942
Nb ×2 at 0.3327 0.0000 0.2955
O ×4 at 0.2730 0.2688 0.8249
O ×4 at 0.4400 0.2443 0.2975
O ×4 at 0.0026 0.7547 0.9914
O ×4 at 0.0633 0.2638 0.7067
O ×4 at 0.2249 0.2420 0.1848
O ×2 at 0.1882 0.5000 0.4846
O ×2 at 0.3264 0.0000 0.5105
Volume 299.0 Å³ per formula unit, formation energy -3.067 eV/atom

CoO2
Space group C2 (No. 5), 48 atoms in the conventional cell
Cell: a = 2.806 Å, b = 4.834 Å, c = 34.918 Å, β = 90.00 °
Co ×4 at 0.7406 0.2508 0.8126
Co ×4 at 0.2514 0.2514 0.4376
Co ×4 at 0.7451 0.7515 0.6876
Co ×4 at 0.7536 0.2443 0.0625
O ×4 at 0.7549 0.9180 0.3392
O ×4 at 0.2463 0.9108 0.9107
O ×4 at 0.7485 0.9179 0.5892
O ×4 at 0.2486 0.0849 0.5357
O ×4 at 0.2406 0.0844 0.7858
O ×4 at 0.2594 0.9173 0.1607
O ×4 at 0.2536 0.0779 0.0358
O ×4 at 0.7451 0.0851 0.7143
Volume 29.6 Å³ per formula unit, formation energy -0.892 eV/atom

Li3Mn4B4O12
Space group P1 (No. 1), 69 atoms in the conventional cell
Cell: a = 8.921 Å, b = 8.951 Å, c = 10.131 Å, α = 88.33 °, β = 88.64 °, γ = 60.23 °
Li: neighbours 4 O at 1.83–2.10 Å
Mn: neighbours 5 O at 1.90–2.33 Å
B: neighbours 3 O at 1.34–1.42 Å
O: neighbours 1 B at 1.34–1.42 Å, 0 to 2 Li at 1.83–2.10 Å, 1 to 2 Mn at 1.90–2.33 Å
Volume 234.0 Å³ per formula unit, formation energy -2.436 eV/atom

---

Relaxed crystal structures (±1.2 kcal/mol per atom)

LiTiV2O6
Space group P1 (No. 1), 10 atoms in the conventional cell
Cell: a = 2.927 Å, b = 5.828 Å, c = 6.368 Å, α = 100.60 °, β = 103.05 °, γ = 90.93 °
Li ×1 at 0.6747 0.8335 0.3333; neighbours 6 O at 2.07–2.24 Å
Ti ×1 at 0.3457 0.6370 0.6960; neighbours 6 O at 1.90–2.03 Å
V ×1 at 0.0307 0.0319 0.9733; neighbours 6 O at 1.75–2.10 Å, 1 V at 2.87 Å
V ×1 at 0.6548 0.3336 0.3342; neighbours 6 O at 1.98–2.08 Å, 1 V at 2.87 Å
O ×1 at 0.4985 0.7967 0.9948; neighbours 1 Ti at 1.91 Å, 2 V at 1.95–2.10 Å, 1 Li at 2.07 Å
O ×1 at 0.8248 0.4263 0.6693; neighbours 2 Ti at 1.90 Å, 1 V at 2.04 Å
O ×1 at 0.1340 0.0992 0.2980; neighbours 3 V at 1.98–1.99 Å, 2 Li at 2.11–2.24 Å
O ×1 at 0.8398 0.8708 0.6744; neighbours 1 V at 1.91 Å, 2 Ti at 2.02 Å, 1 Li at 2.08 Å
O ×1 at 0.1791 0.5703 0.3657; neighbours 2 V at 1.99 Å, 1 Ti at 2.01 Å, 2 Li at 2.15 Å
O ×1 at 0.4841 0.2388 0.9931; neighbours 3 V at 1.75–2.08 Å
Volume 103.8 Å³ per formula unit, formation energy -616 kcal/mol

K2In2Sb3
Space group P2_1/c (No. 14), 56 atoms in the conventional cell
Cell: a = 15.207 Å, b = 7.528 Å, c = 16.645 Å, β = 90.49 °
K ×4 at 0.9220 0.4638 0.6122; neighbours 3 In at 3.49–4.20 Å, 7 Sb at 3.60–4.18 Å, 5 K at 4.25–5.07 Å
K ×4 at 0.4409 0.0572 0.3988; neighbours 7 Sb at 3.38–4.26 Å, 2 In at 3.55–3.61 Å, 5 K at 3.90–4.83 Å
K ×4 at 0.1419 0.4640 0.9911; neighbours 6 Sb at 3.49–3.64 Å, 2 In at 3.70–4.31 Å, 7 K at 4.25–5.07 Å
K ×4 at 0.3459 0.9484 0.9770; neighbours 6 Sb at 3.47–3.87 Å, 2 In at 3.75–4.27 Å, 7 K at 4.20–4.98 Å
In ×4 at 0.5926 0.2659 0.7590; neighbours 4 Sb at 2.85–2.91 Å, 3 K at 3.55–4.27 Å
In ×4 at 0.6833 0.7807 0.8363; neighbours 4 Sb at 2.80–2.95 Å, 2 K at 3.75–4.31 Å
In ×4 at 0.9074 0.7865 0.7714; neighbours 4 Sb at 2.83–2.85 Å, 2 K at 3.49–3.60 Å
In ×4 at 0.1821 0.7359 0.1728; neighbours 4 Sb at 2.80–2.89 Å, 2 K at 3.70–4.20 Å
Sb ×4 at 0.2498 0.8362 0.3273; neighbours 2 In at 2.86–2.91 Å, 1 Sb at 2.87 Å, 4 K at 3.53–3.60 Å
Sb ×4 at 0.9757 0.4642 0.8326; neighbours 3 In at 2.83 Å, 5 K at 3.49–4.18 Å
Sb ×4 at 0.7495 0.7178 0.1778; neighbours 2 In at 2.83–2.85 Å, 1 Sb at 2.87 Å, 4 K at 3.38–3.87 Å
Sb ×4 at 0.4787 0.0306 0.1578; neighbours 3 In at 2.85 Å, 5 K at 3.50–4.26 Å
Sb ×4 at 0.8390 0.9460 0.9124; neighbours 3 In at 2.80–2.95 Å, 4 K at 3.47–3.66 Å
Sb ×4 at 0.6669 0.4367 0.8978; neighbours 3 In at 2.80–2.89 Å, 4 K at 3.44–3.88 Å
Volume 238.2 Å³ per formula unit, formation energy -70 kcal/mol

KGePO5
Space group Pna2_1 (No. 33), 64 atoms in the conventional cell
Cell: a = 12.537 Å, b = 6.261 Å, c = 10.015 Å
K ×4 at 0.3911 0.6892 0.5664; neighbours 9 O at 2.62–3.05 Å
K ×4 at 0.6191 0.7211 0.8136; neighbours 9 O at 2.61–3.28 Å
Ge ×4 at 0.2511 0.2541 0.7524; neighbours 6 O at 1.81–1.99 Å
Ge ×4 at 0.1291 0.4984 0.5015; neighbours 6 O at 1.79–2.00 Å
P ×4 at 0.9977 0.3328 0.7511; neighbours 4 O at 1.53 Å
P ×4 at 0.1798 0.0037 0.5033; neighbours 4 O at 1.53 Å
O ×4 at 0.2430 0.4599 0.8880; neighbours 1 P at 1.53 Å, 1 Ge at 1.87 Å, 2 K at 2.64–2.98 Å
O ×4 at 0.2454 0.5416 0.1223; neighbours 1 P at 1.54 Å, 1 Ge at 1.86 Å, 2 K at 2.85–3.04 Å
O ×4 at 0.3907 0.6966 0.9724; neighbours 1 P at 1.53 Å, 1 Ge at 1.93 Å, 1 K at 3.28 Å
O ×4 at 0.3913 0.3108 0.0334; neighbours 1 P at 1.53 Å, 1 Ge at 2.00 Å, 2 K at 2.75–2.82 Å
O ×4 at 0.9012 0.1870 0.7288; neighbours 1 P at 1.53 Å, 1 Ge at 1.93 Å, 1 K at 2.86 Å
O ×4 at 0.7232 0.0330 0.6355; neighbours 2 Ge at 1.80 Å, 2 K at 2.62–2.95 Å
O ×4 at 0.2706 0.0464 0.8772; neighbours 2 Ge at 1.79–1.82 Å, 2 K at 2.61–2.91 Å
O ×4 at 0.4859 0.9832 0.1318; neighbours 1 P at 1.54 Å, 1 Ge at 1.95 Å, 2 K at 2.65–2.91 Å
O ×4 at 0.5171 0.9736 0.3760; neighbours 1 P at 1.54 Å, 1 Ge at 1.89 Å, 2 K at 2.64–3.05 Å
O ×4 at 0.4039 0.6926 0.2742; neighbours 1 P at 1.53 Å, 1 Ge at 1.99 Å, 2 K at 2.64–2.93 Å
Volume 98.3 Å³ per formula unit, formation energy -439 kcal/mol

Ba3ZnB5PO14
Space group Pmn2_1 (No. 31), 48 atoms in the conventional cell
Cell: a = 10.319 Å, b = 7.043 Å, c = 8.170 Å
Ba ×4 at 0.7294 0.0646 0.4374; neighbours 10 O at 2.75–3.32 Å
Ba ×2 at 0.5000 0.4712 0.2249; neighbours 9 O at 2.57–2.89 Å
Zn ×2 at 0.0000 0.7400 0.3329; neighbours 5 O at 1.94–2.30 Å
B ×4 at 0.7613 0.5524 0.4260; neighbours 3 O at 1.34–1.39 Å
B ×4 at 0.8776 0.3980 0.1762; neighbours 4 O at 1.45–1.49 Å
B ×2 at 0.0000 0.0912 0.1603; neighbours 3 O at 1.35–1.38 Å
P ×2 at 0.5000 0.9331 0.1590; neighbours 4 O at 1.53 Å
O ×4 at 0.6234 0.8179 0.1989; neighbours 1 P at 1.54 Å, 3 Ba at 2.75–2.83 Å
O ×2 at 0.0000 0.4694 0.2382; neighbours 2 B at 1.45 Å, 1 Zn at 2.06 Å
O ×4 at 0.6163 0.8125 0.6591; neighbours 2 B at 1.38–1.49 Å, 2 Ba at 2.79–2.91 Å
O ×2 at 0.5000 0.1099 0.2693; neighbours 1 P at 1.54 Å, 3 Ba at 2.57–2.75 Å
O ×2 at 0.0000 0.9006 0.1400; neighbours 1 B at 1.35 Å, 1 Zn at 1.94 Å, 2 Ba at 2.90 Å
O ×2 at 0.5000 0.9794 0.9759; neighbours 1 P at 1.53 Å, 1 Zn at 2.30 Å, 2 Ba at 2.83 Å
O ×4 at 0.8455 0.6901 0.4646; neighbours 1 B at 1.34 Å, 1 Zn at 1.95 Å, 2 Ba at 2.89 Å
O ×4 at 0.7712 0.4294 0.2938; neighbours 2 B at 1.39–1.48 Å, 2 Ba at 2.86 Å
O ×4 at 0.6520 0.5121 0.5180; neighbours 2 B at 1.38–1.47 Å, 2 Ba at 2.88–3.32 Å
Volume 296.9 Å³ per formula unit, formation energy -1642 kcal/mol

Ba3Dy2WO9
Space group Immm (No. 71), 60 atoms in the conventional cell
Cell: a = 6.014 Å, b = 8.519 Å, c = 18.044 Å
Ba ×4 at 0.0000 0.2375 0.5000; neighbours 12 O at 2.99–3.08 Å
Ba ×8 at 0.0000 0.2586 0.1626; neighbours 12 O at 2.87–3.07 Å
Dy ×2 at 0.0000 0.0000 0.0000; neighbours 6 O at 2.10–2.31 Å
Dy ×4 at 0.5000 0.5000 0.1723; neighbours 6 O at 2.12–2.33 Å
Dy ×2 at 0.0000 0.5000 0.0000; neighbours 6 O at 2.16–2.21 Å
W ×4 at 0.5000 0.0000 0.1650; neighbours 6 O at 1.92 Å
O ×4 at 0.0000 0.7539 0.0000; neighbours 2 Dy at 2.10–2.16 Å, 4 Ba at 2.94–3.01 Å
O ×8 at 0.5000 0.2271 0.1698; neighbours 1 W at 1.94 Å, 1 Dy at 2.33 Å, 4 Ba at 3.02–3.08 Å
O ×8 at 0.7494 0.5000 0.0895; neighbours 2 Dy at 2.12–2.21 Å, 4 Ba at 2.87–2.99 Å
O ×8 at 0.2701 0.0000 0.2395; neighbours 1 W at 1.93 Å, 1 Dy at 2.27 Å, 4 Ba at 3.04–3.07 Å
O ×8 at 0.7747 0.5000 0.4105; neighbours 1 W at 1.92 Å, 1 Dy at 2.31 Å, 4 Ba at 3.05–3.07 Å
Volume 231.1 Å³ per formula unit, formation energy -1137 kcal/mol

LiV3O2F6
Space group P-3m1 (No. 164), 12 atoms in the conventional cell
Cell: a = 5.918 Å, c = 4.412 Å
Li ×1 at 0.0000 0.0000 0.5000; neighbours 6 F at 2.07 Å
V ×3 at 0.0000 0.5000 0.0000; neighbours 2 O at 1.92 Å, 4 F at 2.00 Å
O ×2 at 0.3333 0.6667 0.8009; neighbours 3 V at 1.92 Å
F ×6 at 0.1682 0.8318 0.2395; neighbours 2 V at 2.00 Å, 1 Li at 2.07 Å
Volume 133.8 Å³ per formula unit, formation energy -811 kcal/mol